## Crystal structures (computed, machine-learned potential, ±5 kJ/mol per atom)

### DyTmCd2
Space group Fm-3m (No. 225), 16 atoms in the conventional cell
Cell: a = 7.354 Å
Dy ×4 at 0.5000 0.0000 0.0000; neighbours 8 Cd at 3.18 Å, 6 Tm at 3.68 Å
Tm ×4 at 0.5000 0.0000 0.5000; neighbours 8 Cd at 3.18 Å, 6 Dy at 3.68 Å
Cd ×8 at 0.7500 0.2500 0.2500; neighbours 4 Dy at 3.18 Å, 4 Tm at 3.18 Å
Volume 99.4 Å³ per formula unit, formation energy -139 kJ/mol

---

### YbDyCd2
Space group Fm-3m (No. 225), 16 atoms in the conventional cell
Cell: a = 7.450 Å
Yb ×4 at 0.0000 0.0000 0.0000; neighbours 8 Cd at 3.23 Å, 6 Dy at 3.73 Å
Dy ×4 at 0.5000 0.0000 0.0000; neighbours 8 Cd at 3.23 Å, 6 Yb at 3.73 Å
Cd ×8 at 0.7500 0.2500 0.2500; neighbours 4 Yb at 3.23 Å, 4 Dy at 3.23 Å
Volume 103.4 Å³ per formula unit, formation energy -132 kJ/mol

* * *

## Crystal structures (±1.2 kcal/mol per atom)

### ErCd3
Space group Cmcm (No. 63), 16 atoms in the conventional cell
Cell: a = 6.872 Å, b = 10.782 Å, c = 4.823 Å
Er ×4 at 0.0000 0.6405 0.7500; neighbours 12 Cd at 3.13–3.45 Å, 2 Er at 3.87 Å
Cd ×8 at 0.2813 0.5921 0.2500; neighbours 7 Cd at 2.98–3.24 Å, 4 Er at 3.13–3.25 Å
Cd ×4 at 0.0000 0.8261 0.2500; neighbours 8 Cd at 2.98–3.24 Å, 4 Er at 3.13–3.45 Å
Volume 89.3 Å³ per formula unit, formation energy -27 kcal/mol

---

### ErCdGa
Space group P-62m (No. 189), 9 atoms in the conventional cell
Cell: a = 7.137 Å, c = 4.309 Å
Er ×3 at 0.4228 0.4228 0.5000; neighbours 5 Ga at 3.02 Å, 6 Cd at 3.18–3.40 Å, 6 Er at 3.69–4.31 Å
Cd ×3 at 0.7511 0.7511 0.0000; neighbours 4 Ga at 2.73–2.79 Å, 2 Cd at 3.08 Å, 6 Er at 3.18–3.40 Å
Ga ×2 at 0.6667 0.3333 0.0000; neighbours 3 Cd at 2.73 Å, 6 Er at 3.03 Å
Ga ×1 at 0.0000 0.0000 0.5000; neighbours 6 Cd at 2.79 Å, 3 Er at 3.02 Å
Volume 63.4 Å³ per formula unit, formation energy -41 kcal/mol

---

### HoErCd2
Space group Fm-3m (No. 225), 16 atoms in the conventional cell
Cell: a = 7.345 Å
Ho ×4 at 0.5000 0.5000 0.5000; neighbours 8 Cd at 3.18 Å, 6 Er at 3.67 Å
Er ×4 at 0.0000 0.0000 0.0000; neighbours 8 Cd at 3.18 Å, 6 Ho at 3.67 Å
Cd ×8 at 0.2500 0.2500 0.2500; neighbours 4 Er at 3.18 Å, 4 Ho at 3.18 Å
Volume 99.1 Å³ per formula unit, formation energy -34 kcal/mol

---

### Er2CdIn
Space group Fm-3m (No. 225), 16 atoms in the conventional cell
Cell: a = 7.346 Å
Er ×8 at 0.2500 0.7500 0.7500; neighbours 4 In at 3.18 Å, 4 Cd at 3.18 Å, 6 Er at 3.67 Å
Cd ×4 at 0.5000 0.0000 0.0000; neighbours 8 Er at 3.18 Å
In ×4 at 0.5000 0.0000 0.5000; neighbours 8 Er at 3.18 Å
Volume 99.1 Å³ per formula unit, formation energy -45 kcal/mol